# Reactions of solids, 0 K (calculated, from a machine-learned potential)

Sc2O3 + 2 LaCl3 → 2 ScCl3 + La2O3
Formation energies (eV): Sc2O3 -19.93; LaCl3 -11.15; ScCl3 -9.86; La2O3 -18.57.
ΔE = 2×(-9.86) + 1×(-18.57) − 1×(-19.93) − 2×(-11.15) = 3.94 ± 0.2 eV

2 Ag3N + Gd2Te3 → 3 Ag2Te + 2 GdN
Formation energies (eV): Ag3N 3.30; Gd2Te3 -8.19; Ag2Te -0.34; GdN -3.50.
ΔE = 3×(-0.34) + 2×(-3.50) − 2×(3.30) − 1×(-8.19) = -6.43 ± 0.4 eV

2 YN + La2O3 → Y2O3 + 2 LaN
Formation energies (eV): YN -3.855; La2O3 -18.572; Y2O3 -19.940; LaN -2.821.
ΔE = 1×(-19.940) + 2×(-2.821) − 2×(-3.855) − 1×(-18.572) ≈ 0.70 ± 0.3 eV

SrCl2 + BaTe → SrTe + BaCl2
Formation energies (eV): SrCl2 -8.68; BaTe -4.20; SrTe -4.04; BaCl2 -8.97.
ΔE = 1×(-4.04) + 1×(-8.97) − 1×(-8.68) − 1×(-4.20) = -0.13 ± 0.15 eV

2 GaN + Nd2O3 → Ga2O3 + 2 NdN
Formation energies (eV): GaN -1.37; Nd2O3 -18.72; Ga2O3 -11.39; NdN -3.16.
ΔE = 1×(-11.39) + 2×(-3.16) − 2×(-1.37) − 1×(-18.72) = 3.75 ± 0.3 eV

3 ZnBr2 + Lu2O3 → 3 ZnO + 2 LuBr3
Formation energies (eV): ZnBr2 -3.32; Lu2O3 -19.87; ZnO -3.65; LuBr3 -7.96.
ΔE = 3×(-3.65) + 2×(-7.96) − 3×(-3.32) − 1×(-19.87) = 2.96 ± 0.2 eV

3 CsF + NdCl3 → 3 CsCl + NdF3
Formation energies (eV): CsF -5.755; NdCl3 -10.754; CsCl -4.601; NdF3 -17.610.
ΔE = 3×(-4.601) + 1×(-17.610) − 3×(-5.755) − 1×(-10.754) ≈ -3.39 ± 0.07 eV

3 MgI2 + 2 NdCl3 → 3 MgCl2 + 2 NdI3
Formation energies (eV): MgI2 -3.808; NdCl3 -10.754; MgCl2 -6.670; NdI3 -6.155.
ΔE = 3×(-6.670) + 2×(-6.155) − 3×(-3.808) − 2×(-10.754) ≈ 0.61 ± 0.12 eV

2 AgF + CdS → Ag2S + CdF2
Formation energies (eV): AgF -2.115; CdS -1.602; Ag2S -0.309; CdF2 -7.311.
ΔE = 1×(-0.309) + 1×(-7.311) − 2×(-2.115) − 1×(-1.602) ≈ -1.79 ± 0.14 eV

AlCl3 + ScI3 → AlI3 + ScCl3
Formation energies (eV): AlCl3 -7.37; ScI3 -5.20; AlI3 -3.14; ScCl3 -9.86.
ΔE = 1×(-3.14) + 1×(-9.86) − 1×(-7.37) − 1×(-5.20) = -0.43 ± 0.06 eV

* * *

MgBr2 + CaO -> MgO + CaBr2
Formation energies (kJ/mol): MgBr2 -512.0; CaO -635.3; MgO -603.7; CaBr2 -671.8.
ΔE = 1×(-603.7) + 1×(-671.8) − 1×(-512.0) − 1×(-635.3) ≈ -128 ± 8 kJ/mol

6 CsF + La2Te3 -> 3 Cs2Te + 2 LaF3
Formation energies (kJ/mol): CsF -555.3; La2Te3 -882.2; Cs2Te -354.6; LaF3 -1724.6.
ΔE = 3×(-354.6) + 2×(-1724.6) − 6×(-555.3) − 1×(-882.2) ≈ -299 ± 50 kJ/mol

2 AgI + BaCl2 -> 2 AgCl + BaI2
Formation energies (kJ/mol): AgI -62; BaCl2 -865; AgCl -127; BaI2 -610.
ΔE = 2×(-127) + 1×(-610) − 2×(-62) − 1×(-865) = 125 ± 5 kJ/mol

3 Na2Se + Nd2O3 -> 3 Na2O + Nd2Se3
Formation energies (kJ/mol): Na2Se -367; Nd2O3 -1807; Na2O -414; Nd2Se3 -1064.
ΔE = 3×(-414) + 1×(-1064) − 3×(-367) − 1×(-1807) = 602 ± 40 kJ/mol

3 BeTe + 2 NdBr3 -> 3 BeBr2 + Nd2Te3
Formation energies (kJ/mol): BeTe -107.8; NdBr3 -841.7; BeBr2 -354.3; Nd2Te3 -831.3.
ΔE = 3×(-354.3) + 1×(-831.3) − 3×(-107.8) − 2×(-841.7) ≈ 113 ± 40 kJ/mol

2 LiCl + BeSe -> Li2Se + BeCl2
Formation energies (kJ/mol): LiCl -410.0; BeSe -203.2; Li2Se -420.7; BeCl2 -500.8.
ΔE = 1×(-420.7) + 1×(-500.8) − 2×(-410.0) − 1×(-203.2) ≈ 102 ± 17 kJ/mol

2 Nd2O3 + 3 ZrTe2 -> 2 Nd2Te3 + 3 ZrO2
Formation energies (kJ/mol): Nd2O3 -1807; ZrTe2 -297; Nd2Te3 -831; ZrO2 -1100.
ΔE = 2×(-831) + 3×(-1100) − 2×(-1807) − 3×(-297) = -457 ± 60 kJ/mol

Na2O + 2 RbBr -> 2 NaBr + Rb2O
Formation energies (kJ/mol): Na2O -414.0; RbBr -388.6; NaBr -355.1; Rb2O -324.0.
ΔE = 2×(-355.1) + 1×(-324.0) − 1×(-414.0) − 2×(-388.6) ≈ 157 ± 11 kJ/mol

K2O + 2 RbCl -> 2 KCl + Rb2O
Formation energies (kJ/mol): K2O -350; RbCl -436; KCl -437; Rb2O -324.
ΔE = 2×(-437) + 1×(-324) − 1×(-350) − 2×(-436) = 24 ± 11 kJ/mol

ZrO2 + HfS2 -> ZrS2 + HfO2
Formation energies (kJ/mol): ZrO2 -1099.8; HfS2 -515.1; ZrS2 -504.4; HfO2 -1122.2.
ΔE = 1×(-504.4) + 1×(-1122.2) − 1×(-1099.8) − 1×(-515.1) ≈ -12 ± 13 kJ/mol

* * *

CaS + CdF2 = CaF2 + CdS   -207 ± 11 kJ/mol
3 BeF2 + La2Se3 = 3 BeSe + 2 LaF3   157 ± 40 kJ/mol
2 Y2Te3 + 3 ZrF4 = 4 YF3 + 3 ZrTe2   -448 ± 70 kJ/mol
Ag2S + BaTe = Ag2Te + BaS   -71 ± 14 kJ/mol

* * *

3 AgI + ScCl3 ⟶ 3 AgCl + ScI3
Formation energies (kcal/mol): AgI -14.9; ScCl3 -227.3; AgCl -30.5; ScI3 -119.8.
ΔE = 3×(-30.5) + 1×(-119.8) − 3×(-14.9) − 1×(-227.3) ≈ 61 ± 1.7 kcal/mol

3 BaS + 2 ScBr3 ⟶ 3 BaBr2 + Sc2S3
Formation energies (kcal/mol): BaS -113.1; ScBr3 -169.9; BaBr2 -178.6; Sc2S3 -255.4.
ΔE = 3×(-178.6) + 1×(-255.4) − 3×(-113.1) − 2×(-169.9) ≈ -112 ± 7 kcal/mol

2 Li2O + HfS2 ⟶ 2 Li2S + HfO2
Formation energies (kcal/mol): Li2O -143.6; HfS2 -123.1; Li2S -106.9; HfO2 -268.2.
ΔE = 2×(-106.9) + 1×(-268.2) − 2×(-143.6) − 1×(-123.1) ≈ -72 ± 5 kcal/mol